## Isostructural NdT2Si2, T = Ni, Pd and Pt, I4/mmm (No. 139) (computed, ±1.2 kcal/mol per atom)

compound  a (Å)  c (Å)  volume per formula unit (Å³)  T–Si distance (Å)  formation energy from the elements (kcal/mol)
NdNi2Si2  4.016  9.608  77.5                          2.32               -96
NdPd2Si2  4.169  9.929  86.3                          2.46               -113
NdPt2Si2  4.163  9.974  86.4                          2.46               -120

* * *

## Isostructural NdR2Si2, R = Fe, Co, Ni and Cu, I4/mmm (No. 139)

compound  a (Å)  c (Å)  R–Si distance (Å)  formation energy (kcal/mol)
NdFe2Si2  4.001  9.768  2.30               -70
NdCo2Si2  3.927  9.912  2.29               -90
NdNi2Si2  4.016  9.608  2.32               -96
NdCu2Si2  4.044  9.903  2.40               -72

* * *

## Nd2Si2O7 polymorphs (±7 kJ/mol)

1) P4_1, 136.7 Å³ per formula unit, relative energy 0.0 kJ/mol
   Nd: 8 to 9 O at 2.32–3.12 Å
   Si: 4 O at 1.59–1.67 Å
   O: 1 to 2 Si at 1.59–1.67 Å, 1 to 3 Nd at 2.32–3.12 Å

2) P2_1/c, 133.6 Å³ per formula unit, relative energy 1.1 kJ/mol
   Nd: 8 to 10 O at 2.32–3.16 Å
   Si: 4 O at 1.60–1.66 Å
   O: 1 to 2 Si at 1.60–1.66 Å, 1 to 3 Nd at 2.32–3.16 Å

3) P2_12_12_1, 146.8 Å³ per formula unit, relative energy 18.2 kJ/mol
   Nd: 8 to 9 O at 2.23–3.30 Å
   Si: 4 O at 1.60–1.64 Å
   O: 1 to 2 Si at 1.60–1.64 Å, 0 to 3 Nd at 2.23–3.30 Å